## Crystal structures (calculated, ±5 kJ/mol per atom)

SnH4C2NO4F
Space group P2_1/c (No. 14), 52 atoms in the conventional cell
Cell: a = 8.133 Å, b = 9.731 Å, c = 7.669 Å, β = 111.05 °
Sn ×4 at 0.8735 0.1862 0.9981; neighbours 1 F at 2.04 Å, 4 O at 2.23–2.64 Å
H ×4 at 0.4870 0.2453 0.7121; neighbours 1 N at 1.03 Å
H ×4 at 0.3145 0.2570 0.0151; neighbours 1 N at 1.03 Å
H ×4 at 0.4760 0.3555 0.5402; neighbours 1 N at 1.02 Å
H ×4 at 0.6572 0.8738 0.8331; neighbours 1 N at 1.02 Å
C ×4 at 0.1986 0.9877 0.6262; neighbours 2 O at 1.22–1.29 Å, 1 C at 1.55 Å
C ×4 at 0.2209 0.5191 0.9336; neighbours 2 O at 1.23–1.28 Å, 1 C at 1.55 Å
N ×4 at 0.5952 0.6933 0.3920; neighbours 4 H at 1.02 Å
O ×4 at 0.1933 0.4012 0.1984; neighbours 1 C at 1.22 Å
O ×4 at 0.7937 0.3609 0.1380; neighbours 1 C at 1.28 Å, 2 Sn at 2.23–2.64 Å
O ×4 at 0.7495 0.9130 0.6374; neighbours 1 C at 1.23 Å
O ×4 at 0.8132 0.3687 0.8057; neighbours 1 C at 1.29 Å, 2 Sn at 2.25–2.63 Å
F ×4 at 0.6120 0.3636 0.3985; neighbours 1 Sn at 2.04 Å
Volume 141.6 Å³ per formula unit, formation energy -1413 kJ/mol

C5H15F6NOTe
Space group P2_1/c (No. 14), 116 atoms in the conventional cell
Cell: a = 8.489 Å, b = 6.405 Å, c = 21.482 Å, β = 91.70 °
Te ×4 at 0.2457 0.3831 0.3656; neighbours 5 F at 1.86–2.06 Å
H ×4 at 0.5055 0.0329 0.5694; neighbours 1 C at 1.09 Å
H ×4 at 0.6728 0.2592 0.9628; neighbours 1 C at 1.09 Å
H ×4 at 0.7597 0.0588 0.7584; neighbours 1 C at 1.10 Å
H ×4 at 0.1203 0.7092 0.0472; neighbours 1 C at 1.09 Å
H ×4 at 0.1526 0.1945 0.1172; neighbours 1 C at 1.09 Å
H ×4 at 0.5238 0.3271 0.7234; neighbours 1 F at 0.95 Å
H ×4 at 0.9787 0.8950 0.4072; neighbours 1 C at 1.08 Å
H ×4 at 0.1664 0.8607 0.6552; neighbours 1 C at 1.09 Å
H ×4 at 0.3019 0.4409 0.1798; neighbours 1 C at 1.09 Å
H ×4 at 0.3735 0.6738 0.1449; neighbours 1 C at 1.09 Å
H ×4 at 0.8799 0.7575 0.9641; neighbours 1 C at 1.09 Å
H ×4 at 0.3963 0.2165 0.5223; neighbours 1 C at 1.09 Å
H ×4 at 0.0773 0.7532 0.2583; neighbours 1 C at 1.09 Å
H ×4 at 0.7828 0.0586 0.5100; neighbours 1 C at 1.09 Å
H ×4 at 0.5674 0.7661 0.8970; neighbours 1 C at 1.09 Å
C ×4 at 0.1357 0.5979 0.7681; neighbours 2 H at 1.09 Å, 1 O at 1.21 Å
C ×4 at 0.7707 0.3684 0.9645; neighbours 3 H at 1.09 Å, 1 N at 1.49 Å
C ×4 at 0.1286 0.1875 0.5820; neighbours 3 H at 1.08 Å, 1 N at 1.49 Å
C ×4 at 0.4100 0.1460 0.5682; neighbours 3 H at 1.09 Å, 1 N at 1.49 Å
C ×4 at 0.2771 0.9374 0.6456; neighbours 3 H at 1.09 Å, 1 N at 1.49 Å
N ×4 at 0.7386 0.9649 0.4172; neighbours 4 C at 1.49 Å
O ×4 at 0.9135 0.9791 0.6931; neighbours 1 C at 1.21 Å
F ×4 at 0.0344 0.0256 0.8391; neighbours 1 Te at 1.96 Å
F ×4 at 0.5613 0.7907 0.7508; neighbours 1 H at 0.95 Å
F ×4 at 0.7822 0.4023 0.5771; neighbours 1 Te at 1.86 Å
F ×4 at 0.3415 0.6325 0.3197; neighbours 1 Te at 2.06 Å
F ×4 at 0.1483 0.2808 0.9296; neighbours 1 Te at 1.94 Å
F ×4 at 0.5555 0.6458 0.5846; neighbours 1 Te at 1.98 Å
Volume 291.9 Å³ per formula unit, formation energy -2183 kJ/mol

VH14C4NO2F3
Space group P-1 (No. 2), 50 atoms in the conventional cell
Cell: a = 6.950 Å, b = 8.012 Å, c = 8.932 Å, α = 66.03 °, β = 82.92 °, γ = 71.59 °
V ×2 at 0.6835 0.4896 0.3672; neighbours 2 O at 1.60–2.07 Å, 4 F at 1.90–2.16 Å
H ×2 at 0.6868 0.0470 0.5782; neighbours 1 C at 1.09 Å
H ×2 at 0.2481 0.9862 0.1438; neighbours 1 C at 1.09 Å
H ×2 at 0.4307 0.8268 0.9478; neighbours 1 C at 1.09 Å
H ×2 at 0.2944 0.4598 0.0151; neighbours 1 C at 1.09 Å
H ×2 at 0.0393 0.1938 0.1255; neighbours 1 C at 1.09 Å
H ×2 at 0.0972 0.1576 0.3906; neighbours 1 C at 1.09 Å
H ×2 at 0.7387 0.3084 0.6717; neighbours 1 O at 0.98 Å
H ×2 at 0.0985 0.4560 0.1655; neighbours 1 C at 1.09 Å
H ×2 at 0.3841 0.8462 0.7483; neighbours 1 C at 1.09 Å
H ×2 at 0.5736 0.9572 0.2265; neighbours 1 C at 1.09 Å
H ×2 at 0.2365 0.2074 0.9754; neighbours 1 C at 1.09 Å
H ×2 at 0.9578 0.3350 0.6173; neighbours 1 O at 0.99 Å
H ×2 at 0.3348 0.1584 0.4457; neighbours 1 C at 1.09 Å
H ×2 at 0.6520 0.5640 0.7851; neighbours 1 C at 1.09 Å
C ×2 at 0.2596 0.4023 0.1449; neighbours 3 H at 1.09 Å, 1 N at 1.49 Å
C ×2 at 0.7393 0.8922 0.6206; neighbours 3 H at 1.09 Å, 1 N at 1.49 Å
C ×2 at 0.4640 0.8882 0.8179; neighbours 3 H at 1.09 Å, 1 N at 1.49 Å
C ×2 at 0.7998 0.8594 0.8960; neighbours 3 H at 1.09 Å, 1 N at 1.49 Å
N ×2 at 0.6861 0.8096 0.7972; neighbours 4 C at 1.49 Å
O ×2 at 0.8401 0.3134 0.5846; neighbours 2 H at 0.98 Å, 1 V at 2.07 Å
O ×2 at 0.2116 0.6397 0.7355; neighbours 1 V at 1.60 Å
F ×2 at 0.1507 0.3456 0.6868; neighbours 1 V at 1.90 Å
F ×2 at 0.4752 0.3651 0.4761; neighbours 2 V at 1.95–2.16 Å
F ×2 at 0.4771 0.6860 0.2160; neighbours 1 V at 1.92 Å
Volume 215.6 Å³ per formula unit, formation energy -2078 kJ/mol

VH8C2N2O6F
Space group P2_1/c (No. 14), 80 atoms in the conventional cell
Cell: a = 11.304 Å, b = 9.403 Å, c = 7.039 Å, β = 97.51 °
V ×4 at 0.7675 0.4707 0.3517; neighbours 4 O at 1.62–2.03 Å, 1 F at 1.90 Å
H ×4 at 0.6664 0.0306 0.3398; neighbours 1 N at 1.03 Å
H ×4 at 0.6366 0.1947 0.2452; neighbours 1 N at 1.03 Å
H ×4 at 0.5459 0.0586 0.1792; neighbours 1 N at 1.02 Å
H ×4 at 0.5510 0.1260 0.3981; neighbours 1 N at 1.02 Å
H ×4 at 0.8879 0.1277 0.2777; neighbours 1 N at 1.03 Å
H ×4 at 0.9651 0.2655 0.3732; neighbours 1 N at 1.02 Å
H ×4 at 0.9328 0.1308 0.5157; neighbours 1 N at 1.03 Å
H ×4 at 0.0307 0.1072 0.3574; neighbours 1 N at 1.02 Å
C ×4 at 0.3485 0.2268 0.0570; neighbours 2 O at 1.22–1.29 Å, 1 C at 1.54 Å
C ×4 at 0.2290 0.2750 0.1192; neighbours 2 O at 1.22–1.29 Å, 1 C at 1.54 Å
N ×4 at 0.6007 0.1021 0.2907; neighbours 4 H at 1.02 Å
N ×4 at 0.9546 0.1579 0.3834; neighbours 4 H at 1.02 Å
O ×4 at 0.6755 0.3835 0.1980; neighbours 1 V at 1.62 Å
O ×4 at 0.7943 0.1264 0.0436; neighbours 1 V at 1.63 Å
O ×4 at 0.3608 0.0908 0.0566; neighbours 1 C at 1.29 Å, 1 V at 2.01 Å
O ×4 at 0.1653 0.1700 0.1642; neighbours 1 C at 1.29 Å, 1 V at 2.03 Å
O ×4 at 0.4202 0.1858 0.5134; neighbours 1 C at 1.22 Å
O ×4 at 0.2018 0.4009 0.1223; neighbours 1 C at 1.22 Å
F ×4 at 0.9106 0.4324 0.2459; neighbours 1 V at 1.90 Å
Volume 185.4 Å³ per formula unit, formation energy -2249 kJ/mol

ZrH11C4NOF5
Space group Pbca (No. 61), 184 atoms in the conventional cell
Cell: a = 9.201 Å, b = 20.071 Å, c = 10.006 Å
Zr ×8 at 0.5929 0.0769 0.0284; neighbours 6 F at 1.97–2.15 Å, 1 O at 2.56 Å
H ×8 at 0.6935 0.0775 0.4709; neighbours 1 C at 1.09 Å
H ×8 at 0.4988 0.0733 0.4643; neighbours 1 C at 1.08 Å
H ×8 at 0.5889 0.0710 0.6214; neighbours 1 C at 1.09 Å
H ×8 at 0.7085 0.2435 0.6109; neighbours 1 C at 1.09 Å
H ×8 at 0.8115 0.1742 0.5487; neighbours 1 C at 1.09 Å
H ×8 at 0.7128 0.1667 0.7018; neighbours 1 C at 1.09 Å
H ×8 at 0.5825 0.2474 0.3980; neighbours 1 C at 1.09 Å
H ×8 at 0.4910 0.1744 0.3377; neighbours 1 C at 1.09 Å
H ×8 at 0.6844 0.1766 0.3407; neighbours 1 C at 1.09 Å
H ×8 at 0.4582 0.1777 0.7053; neighbours 1 C at 1.08 Å
H ×8 at 0.3558 0.1832 0.5397; neighbours 1 C at 1.08 Å
C ×8 at 0.5924 0.0906 0.5202; neighbours 3 H at 1.08 Å, 1 N at 1.50 Å
C ×8 at 0.7153 0.1896 0.6034; neighbours 3 H at 1.09 Å, 1 N at 1.49 Å
C ×8 at 0.5858 0.1934 0.3903; neighbours 3 H at 1.09 Å, 1 N at 1.49 Å
C ×8 at 0.4540 0.1848 0.5986; neighbours 2 H at 1.08 Å, 1 N at 1.45 Å
N ×8 at 0.5854 0.1653 0.5285; neighbours 4 C at 1.45–1.50 Å
O ×8 at 0.7632 0.0291 0.2060; neighbours 1 Zr at 2.56 Å
F ×8 at 0.4543 0.0210 0.8961; neighbours 2 Zr at 2.15 Å
F ×8 at 0.7090 0.1488 0.1122; neighbours 1 Zr at 1.98 Å
F ×8 at 0.4232 0.1053 0.1354; neighbours 1 Zr at 1.98 Å
F ×8 at 0.7707 0.0369 0.9529; neighbours 1 Zr at 1.97 Å
F ×8 at 0.5630 0.1409 0.8819; neighbours 1 Zr at 1.97 Å
Volume 231.0 Å³ per formula unit, formation energy -2016 kJ/mol

OsH24C8N2F6
Space group R-3 (No. 148), 123 atoms in the conventional cell
Cell: a = 7.823 Å, c = 20.088 Å
H ×18 at 0.8577 0.8019 0.8331; neighbours 1 C at 1.09 Å
H ×18 at 0.7200 0.2363 0.9965; neighbours 1 C at 1.09 Å
H ×18 at 0.7105 0.7593 0.7601; neighbours 1 C at 1.09 Å
H ×18 at 0.7955 0.0981 0.7604; neighbours 1 C at 1.09 Å
Os ×3 at 0.3333 0.6667 0.6667; neighbours 6 F at 1.95 Å
C ×18 at 0.1320 0.6095 0.8876; neighbours 3 H at 1.09 Å, 1 N at 1.49 Å
C ×6 at 0.3333 0.6667 0.9865; neighbours 3 H at 1.09 Å, 1 N at 1.49 Å
N ×6 at 0.0000 0.0000 0.7543; neighbours 4 C at 1.49 Å
F ×18 at 0.8340 0.7741 0.9439; neighbours 1 Os at 1.95 Å
Volume 354.9 Å³ per formula unit, formation energy -2147 kJ/mol

C6H18F4NP
Space group Pnma (No. 62), 120 atoms in the conventional cell
Cell: a = 13.124 Å, b = 7.811 Å, c = 10.015 Å
P ×4 at 0.2143 0.7500 0.7647; neighbours 4 F at 1.66–1.69 Å, 2 C at 1.84 Å
H ×8 at 0.1550 0.6370 0.5514; neighbours 1 C at 1.09 Å
H ×4 at 0.0560 0.7500 0.6338; neighbours 1 C at 1.09 Å
H ×8 at 0.2723 0.6370 0.9790; neighbours 1 C at 1.09 Å
H ×4 at 0.3710 0.7500 0.8969; neighbours 1 C at 1.09 Å
H ×8 at 0.1241 0.3639 0.9046; neighbours 1 C at 1.09 Å
H ×4 at 0.0390 0.2500 0.0123; neighbours 1 C at 1.08 Å
H ×8 at 0.0956 0.3638 0.6689; neighbours 1 C at 1.09 Å
H ×4 at 0.9894 0.2500 0.6003; neighbours 1 C at 1.09 Å
H ×8 at 0.8758 0.4049 0.7461; neighbours 1 C at 1.09 Å
H ×8 at 0.9825 0.5179 0.8134; neighbours 1 C at 1.09 Å
H ×8 at 0.8982 0.4030 0.9211; neighbours 1 C at 1.09 Å
C ×4 at 0.1371 0.7500 0.6107; neighbours 3 H at 1.09 Å, 1 P at 1.85 Å
C ×4 at 0.2899 0.7500 0.9197; neighbours 3 H at 1.09 Å, 1 P at 1.84 Å
C ×4 at 0.0775 0.2500 0.9166; neighbours 3 H at 1.08 Å, 1 N at 1.49 Å
C ×4 at 0.0485 0.2500 0.6764; neighbours 3 H at 1.09 Å, 1 N at 1.49 Å
C ×8 at 0.9339 0.4059 0.8232; neighbours 3 H at 1.09 Å, 1 N at 1.49 Å
N ×4 at 0.9984 0.2500 0.8096; neighbours 4 C at 1.49 Å
F ×8 at 0.2134 0.5360 0.7652; neighbours 1 P at 1.67 Å
F ×4 at 0.1077 0.7500 0.8592; neighbours 1 P at 1.69 Å
F ×4 at 0.3190 0.7500 0.6718; neighbours 1 P at 1.66 Å
Volume 256.7 Å³ per formula unit, formation energy -1765 kJ/mol

CH6F6N3P
Space group R-3m (No. 166), 102 atoms in the conventional cell
Cell: a = 8.168 Å, c = 16.096 Å
P ×3 at 0.0000 0.0000 0.0000; neighbours 6 F at 1.61 Å
P ×3 at 0.3333 0.6667 0.1667; neighbours 6 F at 1.61 Å
H ×36 at 0.0730 0.6422 0.4195; neighbours 1 N at 1.01 Å
C ×6 at 0.3333 0.6667 0.4206; neighbours 3 N at 1.33 Å
N ×18 at 0.1458 0.5729 0.4206; neighbours 2 H at 1.01 Å, 1 C at 1.33 Å
F ×18 at 0.8522 0.4261 0.2757; neighbours 1 P at 1.61 Å
F ×18 at 0.5186 0.7593 0.2244; neighbours 1 P at 1.61 Å
Volume 155.0 Å³ per formula unit, formation energy -2322 kJ/mol